Crystal structures of MgCe (computed, ±7 meV/atom)

a) Pm-3m, 58.7 Å³ per formula unit, energy above the lowest 0 meV/atom
   Ce: 8 Mg at 3.37 Å, 6 Ce at 3.89 Å
   Mg: 8 Ce at 3.37 Å
b) Imma, 57.8 Å³ per formula unit, energy above the lowest 53 meV/atom
   Ce: 8 Mg at 3.38–3.83 Å, 6 Ce at 3.48–3.80 Å
   Mg: 2 Mg at 2.98 Å, 8 Ce at 3.38–3.83 Å
c) Amm2, 56.2 Å³ per formula unit, energy above the lowest 98 meV/atom
   Ce: 12 Ce at 3.33–5.04 Å, 4 Mg at 3.48–3.59 Å
   Ce: 6 Mg at 3.33 Å, 10 Ce at 3.49–5.04 Å
   Ce: 8 Ce at 3.33–3.57 Å, 4 Mg at 3.35–3.57 Å
   Mg: 6 Mg at 3.19–3.49 Å, 6 Ce at 3.33–3.59 Å
   Mg: 8 Mg at 3.19–3.49 Å, 4 Ce at 3.48–3.57 Å
   Mg: 8 Mg at 3.30–3.49 Å, 4 Ce at 3.33–3.35 Å
d) Fm-3m, 67.0 Å³ per formula unit, energy above the lowest 517 meV/atom
   Ce: 6 Mg at 3.22 Å, 12 Ce at 4.56 Å
   Mg: 6 Ce at 3.22 Å
e) P-6m2, 53.7 Å³ per formula unit, energy above the lowest 99 meV/atom
   Ce: 18 Ce at 3.29–4.92 Å
   Ce: 12 Ce at 3.29–4.92 Å, 3 Mg at 3.46 Å
   Mg: 9 Mg at 3.20–3.29 Å, 3 Ce at 3.46 Å
   Mg: 12 Mg at 3.20–3.29 Å
f) P-3m1, 53.8 Å³ per formula unit, energy above the lowest 85 meV/atom
   Ce: 12 Ce at 3.28–4.94 Å, 3 Mg at 3.46 Å
   Mg: 9 Mg at 3.22–3.28 Å, 3 Ce at 3.46 Å
g) C2/m, 57.6 Å³ per formula unit, energy above the lowest 73 meV/atom
   Ce: 8 Mg at 3.39–3.79 Å, 6 Ce at 3.42–3.78 Å
   Ce: 8 Mg at 3.27–4.08 Å, 6 Ce at 3.42–3.79 Å
   Mg: 3 Mg at 3.06–3.13 Å, 8 Ce at 3.41–3.79 Å
   Mg: 2 Mg at 3.06 Å, 8 Ce at 3.27–4.08 Å
h) P2, 59.2 Å³ per formula unit, energy above the lowest 99 meV/atom
   Ce: 7 Mg at 3.38–4.21 Å, 8 Ce at 3.61–4.59 Å
   Ce: 8 Mg at 3.45–3.57 Å, 6 Ce at 3.54–3.86 Å
   Ce: 8 Mg at 3.43–3.70 Å, 8 Ce at 3.54–4.59 Å
   Mg: 3 Mg at 2.85–3.00 Å, 7 Ce at 3.38–3.69 Å
   Mg: 4 Mg at 2.94–3.00 Å, 8 Ce at 3.44–4.16 Å
   Mg: 4 Mg at 2.94–3.00 Å, 8 Ce at 3.43–4.21 Å

Crystal structures of Mg5Ce (±0.9 kcal/mol)

a) P-62m, 152.9 Å³ per formula unit, energy above the lowest 0.0 kcal/mol
   Ce: 18 Mg at 3.44–4.14 Å, 2 Ce at 4.97 Å
   Mg: 8 to 9 Mg at 3.04–3.44 Å, 3 to 4 Ce at 3.44–4.14 Å
b) Pm, 149.2 Å³ per formula unit, energy above the lowest 1.6 kcal/mol
   Ce: 4 Ce at 3.19–5.07 Å, 11 Mg at 3.26–3.59 Å
   Mg: 7 to 12 Mg at 3.04–3.45 Å, 0 to 4 Ce at 3.26–3.59 Å
c) C2/m, 150.0 Å³ per formula unit, energy above the lowest 3.2 kcal/mol
   Ce: 2 Ce at 3.21 Å, 10 Mg at 3.37–3.44 Å
   Mg: 9 to 10 Mg at 3.13–3.36 Å, 2 Ce at 3.37–3.44 Å

Crystal structures of Mg2Ce (±7 meV/atom)

A) Fd-3m, 81.6 Å³ per formula unit, energy above the lowest 0 meV/atom
   Ce: 12 Mg at 3.60 Å, 4 Ce at 3.76 Å
   Mg: 6 Mg at 3.07 Å, 6 Ce at 3.60 Å

B) Cmcm, 81.4 Å³ per formula unit, energy above the lowest 79 meV/atom
   Ce: 4 Ce at 3.33–4.70 Å, 10 Mg at 3.36–3.48 Å
   Mg: 6 Mg at 3.27–3.45 Å, 6 Ce at 3.36 Å
   Mg: 8 Mg at 3.27–3.43 Å, 4 Ce at 3.39–3.48 Å

C) Cmcm, 81.4 Å³ per formula unit, energy above the lowest 118 meV/atom
   Ce: 10 Mg at 3.29–3.56 Å, 4 Ce at 3.43–4.87 Å
   Mg: 7 Mg at 3.18–3.50 Å, 5 Ce at 3.29–3.56 Å

Relaxed crystal structures (±5 kJ/mol per atom)

### MgCe2
Space group Cmcm (No. 63), 12 atoms in the conventional cell
Cell: a = 3.445 Å, b = 18.107 Å, c = 5.638 Å
Ce ×4 at 0.5000 0.5604 0.2500
Ce ×4 at 0.0000 0.7332 0.2500
Mg ×4 at 0.5000 0.8918 0.2500
Volume 87.9 Å³ per formula unit, formation energy -4 kJ/mol

### KNiPO4
Space group Pna2_1 (No. 33), 28 atoms in the conventional cell
Cell: a = 8.578 Å, b = 9.217 Å, c = 4.881 Å
K ×4 at 0.9999 0.6851 0.5198
Ni ×4 at 0.1547 0.9574 0.9970
P ×4 at 0.2899 0.6260 0.0637
O ×4 at 0.2538 0.7819 0.1482
O ×4 at 0.9521 0.9170 0.1872
O ×4 at 0.7875 0.8855 0.7522
O ×4 at 0.1812 0.5174 0.2085
Volume 96.5 Å³ per formula unit, formation energy -1510 kJ/mol

### Cd4P6N12S
Space group I-43m (No. 217), 46 atoms in the conventional cell
Cell: a = 8.451 Å
Cd ×8 at 0.1680 0.8320 0.8320
P ×12 at 0.0000 0.5000 0.7500
S ×2 at 0.0000 0.0000 0.0000
N ×24 at 0.4281 0.8556 0.8556
Volume 301.7 Å³ per formula unit, formation energy -1091 kJ/mol
Same arrangement of atoms: Zn4B6SeO12, Cd4Al6TeO12, Zn4P6N12S, Mg4P6N12S

### Tl2Ba6NCl
Space group Fm-3m (No. 225), 40 atoms in the conventional cell
Cell: a = 11.455 Å
Ba ×24 at 0.2331 0.0000 0.0000
Tl ×8 at 0.7500 0.7500 0.7500
N ×4 at 0.0000 0.0000 0.0000
Cl ×4 at 0.0000 0.5000 0.0000
Volume 375.8 Å³ per formula unit, formation energy -780 kJ/mol

### La2GeI2
Space group P-3m1 (No. 164), 5 atoms in the conventional cell
Cell: a = 4.443 Å, c = 10.806 Å
La ×2 at 0.6667 0.3333 0.6554
Ge ×1 at 0.0000 0.0000 0.5000
I ×2 at 0.3333 0.6667 0.8451
Volume 184.7 Å³ per formula unit, formation energy -688 kJ/mol

### SiO2
Space group Ama2 (No. 40), 24 atoms in the conventional cell
Cell: a = 8.246 Å, b = 8.738 Å, c = 4.939 Å
Si ×8 at 0.5627 0.1644 0.4955
O ×4 at 0.5000 0.5000 0.8926
O ×8 at 0.9564 0.2854 0.2529
O ×4 at 0.2500 0.3436 0.0835
Volume 44.5 Å³ per formula unit, formation energy -918 kJ/mol

### Sr2Bi2Se3O2
Space group C2/m (No. 12), 18 atoms in the conventional cell
Cell: a = 13.406 Å, b = 4.057 Å, c = 9.433 Å, β = 122.91 °
Sr ×4 at 0.1058 0.0000 0.8978
Bi ×4 at 0.8082 0.5000 0.3649
Se ×2 at 0.0000 0.0000 0.5000
Se ×4 at 0.3737 0.0000 0.7895
O ×4 at 0.1872 0.5000 0.8512
Volume 215.4 Å³ per formula unit, formation energy -1422 kJ/mol

### NaSc2Hf2P3S3O24
Space group P1 (No. 1), 105 atoms in the conventional cell
Cell: a = 8.756 Å, b = 8.769 Å, c = 22.506 Å, α = 89.74 °, β = 89.82 °, γ = 60.08 °
Na: neighbours 6 O at 2.32–2.78 Å
Hf: neighbours 6 O at 1.96–2.17 Å
Sc: neighbours 6 O at 1.96–2.22 Å
P: neighbours 4 O at 1.50–1.56 Å
S: neighbours 4 O at 1.44–1.49 Å
O: neighbours 0 to 1 P at 1.50–1.56 Å, 0 to 1 Hf at 1.96–2.17 Å, 0 to 1 S at 1.44–1.49 Å, 0 to 1 Sc at 1.96–2.22 Å, 0 to 1 Na at 2.32–2.78 Å
Volume 499.3 Å³ per formula unit, formation energy -9155 kJ/mol

Relaxed crystal structures (±0.05 eV/atom)

MgCeN6O24
Space group Pa-3 (No. 205), 128 atoms in the conventional cell
Cell: a = 11.773 Å
Ce ×4 at 0.5000 0.5000 0.0000; neighbours 12 O at 2.46–2.54 Å
Mg ×4 at 0.0000 0.0000 0.5000; neighbours 6 O at 2.19 Å
N ×24 at 0.3231 0.4270 0.1605; neighbours 3 O at 1.21–1.28 Å
O ×24 at 0.3318 0.3911 0.0596; neighbours 1 N at 1.27 Å, 1 Ce at 2.46 Å
O ×24 at 0.4043 0.4915 0.1931; neighbours 1 N at 1.28 Å, 1 Ce at 2.54 Å
O ×24 at 0.2441 0.4029 0.2211; neighbours 1 N at 1.21 Å
O ×24 at 0.1499 0.0444 0.3992; neighbours 1 Mg at 2.19 Å
Volume 407.9 Å³ per formula unit, formation energy −0.144 eV/atom

---

NaMg6Ce
Space group Pm (No. 6), 8 atoms in the conventional cell
Cell: a = 5.889 Å, b = 5.045 Å, c = 7.189 Å, β = 90.66 °
Na ×1 at 0.3150 0.0000 0.7095; neighbours 9 Mg at 3.21–3.80 Å, 2 Ce at 3.84 Å
Ce ×1 at 0.8182 0.0000 0.0541; neighbours 14 Mg at 3.28–4.01 Å, 2 Na at 3.84 Å, 2 Ce at 5.04 Å
Mg ×1 at 0.8119 0.0000 0.5179; neighbours 7 Mg at 3.07–3.43 Å, 2 Na at 3.25 Å, 2 Ce at 3.33–3.85 Å
Mg ×1 at 0.3192 0.0000 0.2596; neighbours 7 Mg at 3.01–3.43 Å, 1 Na at 3.23 Å, 2 Ce at 3.28–3.30 Å
Mg ×1 at 0.7934 0.5000 0.7609; neighbours 6 Mg at 3.07–3.37 Å, 2 Ce at 3.29 Å, 2 Na at 3.80 Å
Mg ×1 at 0.0668 0.5000 0.3701; neighbours 8 Mg at 2.86–3.25 Å, 2 Ce at 3.69 Å, 2 Na at 3.79 Å
Mg ×1 at 0.5814 0.5000 0.3420; neighbours 8 Mg at 2.86–3.25 Å, 2 Ce at 3.56 Å
Mg ×1 at 0.2941 0.5000 0.9859; neighbours 6 Mg at 3.05–3.37 Å, 2 Na at 3.21 Å, 4 Ce at 3.81–4.01 Å
Volume 213.5 Å³ per formula unit, formation energy 0.037 eV/atom

---

NaMg14CeO16
Space group Pmmm (No. 47), 32 atoms in the conventional cell
Cell: a = 4.326 Å, b = 8.568 Å, c = 8.667 Å
Na ×1 at 0.0000 0.5000 0.0000; neighbours 6 O at 2.10–2.29 Å
Ce ×1 at 0.0000 0.5000 0.5000; neighbours 6 O at 2.16–2.31 Å
Mg ×1 at 0.0000 0.0000 0.5000; neighbours 6 O at 1.97–2.17 Å
Mg ×1 at 0.0000 0.0000 0.0000; neighbours 6 O at 2.00–2.16 Å
Mg ×2 at 0.5000 0.5000 0.7727; neighbours 6 O at 1.97–2.36 Å
Mg ×2 at 0.5000 0.0000 0.7549; neighbours 6 O at 2.12–2.21 Å
Mg ×2 at 0.5000 0.7669 0.5000; neighbours 6 O at 2.00–2.29 Å
Mg ×2 at 0.5000 0.7494 0.0000; neighbours 6 O at 2.14–2.18 Å
Mg ×4 at 0.0000 0.7569 0.7634; neighbours 6 O at 2.05–2.29 Å
O ×2 at 0.0000 0.7696 0.5000; neighbours 5 Mg at 1.97–2.29 Å, 1 Ce at 2.31 Å
O ×2 at 0.0000 0.7671 0.0000; neighbours 5 Mg at 2.00–2.17 Å, 1 Na at 2.29 Å
O ×4 at 0.5000 0.7499 0.7487; neighbours 6 Mg at 2.14–2.18 Å
O ×1 at 0.5000 0.5000 0.5000; neighbours 2 Ce at 2.16 Å, 4 Mg at 2.29–2.36 Å
O ×1 at 0.5000 0.5000 0.0000; neighbours 4 Mg at 1.97–2.14 Å, 2 Na at 2.16 Å
O ×1 at 0.5000 0.0000 0.5000; neighbours 6 Mg at 2.00–2.21 Å
O ×1 at 0.5000 0.0000 0.0000; neighbours 6 Mg at 2.12–2.16 Å
O ×2 at 0.0000 0.5000 0.7576; neighbours 1 Na at 2.10 Å, 4 Mg at 2.17–2.20 Å, 1 Ce at 2.23 Å
O ×2 at 0.0000 0.0000 0.7504; neighbours 6 Mg at 2.09–2.17 Å
Volume 321.3 Å³ per formula unit, formation energy −2.977 eV/atom

Mg2QCe in Fm-3m (No. 225): Q = La, Pr, Er and Yb (±0.05 eV per atom)

compound,a (Å),Q–Mg distance (Å),energy of formation (eV per formula unit)
Mg2LaCe,7.842,3.40,-0.45
Mg2PrCe,7.759,3.36,-0.44
Mg2ErCe,7.629,3.30,-0.37
Mg2YbCe,7.796,3.38,-0.35

Crystal structures of LiMg6Ce (±7 meV/atom)

a) Amm2, 199.4 Å³ per formula unit, energy above the lowest 0 meV/atom
   Li: 8 Mg at 3.06–3.23 Å, 2 Ce at 3.96 Å
   Ce: 12 Mg at 3.22–3.45 Å, 2 Li at 3.96 Å, 2 Ce at 4.96 Å
   Mg: 7 Mg at 3.03–3.38 Å, 1 Li at 3.17 Å, 2 Ce at 3.22–3.31 Å
   Mg: 2 Li at 3.06 Å, 7 Mg at 3.21–3.33 Å, 2 Ce at 3.36 Å
   Mg: 2 Li at 3.23 Å, 8 Mg at 3.25–3.38 Å, 2 Ce at 3.45 Å
   Mg: 8 Mg at 3.03–3.31 Å, 2 Ce at 3.34 Å

b) Pm, 198.6 Å³ per formula unit, energy above the lowest 7 meV/atom
   Li: 9 Mg at 3.03–3.33 Å, 2 Ce at 3.29 Å
   Ce: 12 Mg at 3.21–3.87 Å, 2 Li at 3.29 Å, 2 Ce at 5.05 Å
   Mg: 6 Mg at 3.03–3.31 Å, 2 Li at 3.25–3.30 Å, 2 Ce at 3.36 Å
   Mg: 8 Mg at 3.10–3.33 Å, 1 Li at 3.13 Å, 2 Ce at 3.33 Å
   Mg: 2 Li at 3.19–3.33 Å, 8 Mg at 3.21–3.35 Å, 2 Ce at 3.63 Å
   Mg: 7 Mg at 3.06–3.34 Å, 2 Ce at 3.24–3.31 Å, 2 Li at 3.33 Å
   Mg: 2 Li at 3.03 Å, 8 Mg at 3.10–3.35 Å, 2 Ce at 3.60–3.87 Å
   Mg: 9 Mg at 3.03–3.33 Å, 2 Ce at 3.21–3.31 Å

Crystal structures of LiMg6CeO8 (±10 kJ/mol)

1) P4/mmm, 168.7 Å³ per formula unit, relative energy 0.0 kJ/mol; a = 4.377 Å, c = 8.809 Å
   Li: 6 O at 2.19–2.33 Å
   Ce: 6 O at 2.19–2.39 Å
   Mg: 6 O at 2.02–2.35 Å
   O: 2 to 6 Mg at 2.02–2.35 Å, 0 to 2 Li at 2.19–2.33 Å, 0 to 2 Ce at 2.19–2.39 Å

2) P4mm, 177.8 Å³ per formula unit, relative energy 6.7 kJ/mol; a = 4.127 Å, c = 10.440 Å
   Li: 5 O at 2.01–2.07 Å
   Ce: 6 O at 2.27–3.28 Å
   Mg: 5 to 6 O at 1.94–2.52 Å
   O: 3 to 6 Mg at 1.94–2.52 Å, 0 to 2 Ce at 2.27–3.28 Å, 0 to 2 Li at 2.01–2.07 Å

MgCeR in P-62m (No. 189): R = Cu, Ag and Au (±5 kJ/mol per atom)

| compound | a (Å) | c (Å) | volume per formula unit (Å³) | formation energy (kJ/mol) |
| --- | --- | --- | --- | --- |
| MgCeCu | 7.723 | 4.000 | 68.9 | -49 |
| MgCeAg | 7.888 | 4.201 | 75.4 | -65 |
| MgCeAu | 7.760 | 4.148 | 72.1 | -180 |

Crystal structures of Mg6CeMn (±5 kJ/mol)

1) Amm2, 192.5 Å³ per formula unit, energy above the lowest 38.4 kJ/mol; a = 5.046 Å, b = 6.405 Å, c = 11.911 Å
   Ce (0.000, 0.500, 0.688): 2 Mn at 3.16 Å, 10 Mg at 3.23–3.50 Å, 2 Ce at 5.05 Å
   Mg (0.500, 0.749, 0.571): 8 Mg at 3.06–3.44 Å, 1 Mn at 3.11 Å, 2 Ce at 3.29 Å
   Mg (0.500, 0.500, 0.315): 10 Mg at 3.17–3.44 Å, 2 Mn at 3.23 Å
   Mg (0.000, 0.751, 0.426): 7 Mg at 3.06–3.27 Å, 2 Mn at 3.13 Å, 2 Ce at 3.26–3.50 Å
   Mg (0.000, 0.000, 0.653): 8 Mg at 3.14–3.17 Å, 2 Ce at 3.23 Å
   Mn (0.500, 0.000, 0.347): 8 Mg at 3.11–3.23 Å, 2 Ce at 3.16 Å
2) Pmm2, 188.5 Å³ per formula unit, energy above the lowest 0.0 kJ/mol; a = 4.883 Å, b = 4.923 Å, c = 7.843 Å
   Ce (0.500, 0.000, 0.010): 2 Mn at 3.17 Å, 12 Mg at 3.19–4.06 Å, 4 Ce at 4.88–4.92 Å
   Mg (0.000, 0.000, 0.730): 10 Mg at 3.07–3.47 Å, 2 Ce at 3.28 Å, 1 Mn at 3.63 Å
   Mg (0.500, 0.000, 0.492): 2 Mn at 3.01 Å, 10 Mg at 3.03–3.47 Å, 2 Ce at 3.79–4.06 Å
   Mg (0.000, 0.500, 0.486): 10 Mg at 2.98–3.47 Å, 2 Mn at 3.00 Å
   Mg (0.500, 0.500, 0.268): 6 Mg at 2.98–3.16 Å, 2 Ce at 3.19 Å, 4 Mn at 3.47 Å
   Mg (0.000, 0.500, 0.013): 6 Mg at 3.16–3.32 Å, 2 Mn at 3.17 Å, 4 Ce at 3.47 Å
   Mg (0.500, 0.500, 0.734): 10 Mg at 3.11–3.47 Å, 2 Ce at 3.28 Å
   Mn (0.000, 0.000, 0.267): 11 Mg at 3.00–3.63 Å, 2 Ce at 3.17 Å